Crystal structures (calculated, ±4 kJ/mol per atom)

### Th6OF24
Space group I4/m (No. 87), 62 atoms in the conventional cell
Cell: a = 9.262 Å, c = 11.639 Å
Th ×8; neighbours 8 F at 2.31–2.35 Å
Th ×4; neighbours 8 F at 2.31–2.36 Å, 1 O at 2.61 Å
O ×2; neighbours 2 Th at 2.61 Å
F ×8; neighbours 2 Th at 2.31 Å
F ×8; neighbours 2 Th at 2.31–2.35 Å
F ×16; neighbours 2 Th at 2.32–2.36 Å
F ×16; neighbours 2 Th at 2.31 Å
Volume 499.2 Å³ per formula unit, formation energy -12372 kJ/mol

### TiOF
Space group P4/mmm (No. 123), 3 atoms in the conventional cell
Cell: a = 2.857 Å, c = 3.920 Å
Ti ×1; neighbours 2 F at 1.96 Å, 4 O at 2.02 Å, 4 Ti at 2.86 Å
O ×1; neighbours 4 Ti at 2.02 Å
F ×1; neighbours 2 Ti at 1.96 Å
Volume 32.0 Å³ per formula unit, formation energy -956 kJ/mol

---

Q2O3F (C2), Q = V, Mn, Fe and Co (±0.7 kcal/mol per atom)

compound  a (Å)  b (Å)  c (Å)  β (°)  volume per formula unit (Å³)  Q–O distance (Å)  formation energy (kcal/mol)
V2O3F     8.627  6.696  6.939  111.7  62.1                          1.74              -369
Mn2O3F    8.527  6.452  6.866  110.7  58.9                          1.83              -285
Fe2O3F    8.541  6.657  6.885  111.0  60.9                          1.83              -229
Co2O3F    8.310  6.256  6.652  110.1  54.1                          1.80              -172

---

QOF (P4_12_12), Q = V, Mn, Fe and Co (±0.03 eV per atom)

| compound | a (Å) | c (Å) | volume per formula unit (Å³) | Q–O distance (Å) | formation energy (eV per formula unit) |
| --- | --- | --- | --- | --- | --- |
| VOF | 4.622 | 6.081 | 32.5 | 1.88 | -8.47 |
| MnOF | 4.529 | 6.173 | 31.7 | 1.89 | -7.08 |
| FeOF | 4.657 | 5.972 | 32.4 | 1.86 | -6.23 |
| CoOF | 4.457 | 6.040 | 30.0 | 1.79 | -4.64 |

---

Crystal structures (±0.05 eV per atom)

### OsTe7O5F32
Space group P1 (No. 1), 90 atoms in the conventional cell
Cell: a = 9.963 Å, b = 10.379 Å, c = 15.649 Å, α = 85.87 °, β = 87.60 °, γ = 73.88 °
Te: neighbours 2 to 6 F at 1.81–2.03 Å, 0 to 1 O at 1.86–1.88 Å
Os: neighbours 5 O at 1.64–1.95 Å, 1 F at 2.27–2.30 Å
O: neighbours 0 to 1 Te at 1.86–1.88 Å, 1 Os at 1.64–1.95 Å
F: neighbours 0 to 1 Te at 1.81–2.03 Å, 0 to 1 Os at 2.27–2.30 Å
Volume 775.0 Å³ per formula unit, formation energy -80.61 eV per formula unit

---

### VH10N2O2F4
Space group P2_1/c (No. 14), 76 atoms in the conventional cell
Cell: a = 6.973 Å, b = 9.612 Å, c = 10.075 Å, β = 100.74 °
V ×4 at 0.7708 0.0449 0.7505; neighbours 2 O at 1.60–2.28 Å, 4 F at 1.92–1.95 Å
H ×4 at 0.0977 0.5722 0.1582; neighbours 1 N at 1.02 Å
H ×4 at 0.6193 0.8593 0.9449; neighbours 1 N at 1.03 Å
H ×4 at 0.7850 0.4656 0.9661; neighbours 1 N at 1.03 Å
H ×4 at 0.3389 0.2265 0.4446; neighbours 1 N at 1.03 Å
H ×4 at 0.6576 0.4140 0.8150; neighbours 1 N at 1.03 Å
H ×4 at 0.0426 0.8696 0.9331; neighbours 1 O at 0.97 Å
H ×4 at 0.5058 0.3507 0.4304; neighbours 1 N at 1.02 Å
H ×4 at 0.2027 0.7005 0.0855; neighbours 1 N at 1.02 Å
H ×4 at 0.7364 0.8828 0.1058; neighbours 1 N at 1.02 Å
H ×4 at 0.9418 0.7701 0.8173; neighbours 1 O at 0.97 Å
N ×4 at 0.7859 0.0986 0.3844; neighbours 4 H at 1.02–1.03 Å
N ×4 at 0.3734 0.1696 0.9559; neighbours 4 H at 1.02 Å
O ×4 at 0.0717 0.3585 0.6381; neighbours 2 H at 0.97 Å, 1 V at 2.28 Å
O ×4 at 0.3394 0.6706 0.8362; neighbours 1 V at 1.60 Å
F ×4 at 0.5531 0.9355 0.7827; neighbours 1 V at 1.92 Å
F ×4 at 0.9621 0.8916 0.2397; neighbours 1 V at 1.94 Å
F ×4 at 0.7988 0.9252 0.5998; neighbours 1 V at 1.94 Å
F ×4 at 0.2246 0.8839 0.0677; neighbours 1 V at 1.95 Å
Volume 165.9 Å³ per formula unit, formation energy -26.40 eV per formula unit